## Relaxed crystal structure (computed, ±0.03 eV/atom)

### Na3MgCu2O4
Space group Cm (No. 8), 20 atoms in the conventional cell
Cell: a = 12.107 Å, b = 3.066 Å, c = 7.587 Å, β = 113.26 °
Na ×2 at 0.6582 0.5000 0.0836; neighbours 4 O at 2.24–2.39 Å
Na ×2 at 0.7381 0.5000 0.5602; neighbours 5 O at 2.27–2.60 Å
Na ×2 at 0.8216 0.0000 0.9393; neighbours 5 O at 2.39–2.94 Å
Mg ×2 at 0.8574 0.0000 0.3653; neighbours 4 O at 1.93–1.97 Å
Cu ×2 at 0.5319 0.0000 0.2666; neighbours 2 O at 1.78–1.81 Å
Cu ×2 at 0.5432 0.0000 0.7122; neighbours 4 O at 2.01 Å
O ×2 at 0.6598 0.5000 0.7869; neighbours 2 Cu at 2.01 Å, 4 Na at 2.26–2.39 Å
O ×2 at 0.9253 0.0000 0.6483; neighbours 1 Mg at 1.97 Å, 2 Cu at 2.02 Å, 3 Na at 2.60–2.94 Å
O ×2 at 0.6882 0.0000 0.3127; neighbours 1 Cu at 1.78 Å, 1 Mg at 1.93 Å, 4 Na at 2.24–2.31 Å
O ×2 at 0.8727 0.5000 0.2156; neighbours 1 Cu at 1.81 Å, 2 Mg at 1.96 Å, 3 Na at 2.39–2.47 Å
Volume 129.4 Å³ per formula unit, formation energy -1.520 eV/atom

---

## Relaxed crystal structures (±5 kJ/mol per atom)

Na3MgCu2SbO6
Space group C2/m (No. 12), 26 atoms in the conventional cell
Cell: a = 5.494 Å, b = 11.541 Å, c = 5.585 Å, β = 97.87 °
Na ×4 at 0.0000 0.6388 0.5000; neighbours 4 O at 2.29–2.44 Å
Na ×2 at 0.5000 0.5000 0.5000; neighbours 6 O at 2.24–2.52 Å
Mg ×2 at 0.5000 0.5000 0.0000; neighbours 6 O at 2.01–2.22 Å
Cu ×4 at 0.2500 0.7500 0.0000; neighbours 2 O at 1.85 Å
Sb ×2 at 0.5000 0.0000 0.0000; neighbours 6 O at 1.95–2.02 Å
O ×8 at 0.2456 0.6133 0.1707; neighbours 1 Cu at 1.85 Å, 1 Sb at 2.02 Å, 1 Mg at 2.22 Å, 2 Na at 2.44–2.52 Å
O ×4 at 0.2066 0.5000 0.7421; neighbours 1 Sb at 1.95 Å, 1 Mg at 2.01 Å, 3 Na at 2.24–2.29 Å
Volume 175.4 Å³ per formula unit, formation energy −2104 kJ/mol

---

Mg14NbCu
Space group P-6m2 (No. 187), 16 atoms in the conventional cell
Cell: a = 6.255 Å, c = 9.888 Å
Mg ×3 at 0.9977 0.4989 0.0000; neighbours 10 Mg at 3.07–3.15 Å, 2 Cu at 3.13 Å
Mg ×3 at 0.0062 0.5031 0.5000; neighbours 10 Mg at 3.04–3.19 Å, 2 Nb at 3.13 Å
Mg ×6 at 0.1586 0.8414 0.2470; neighbours 10 Mg at 2.98–3.28 Å, 1 Cu at 2.99 Å, 1 Nb at 3.04 Å
Mg ×2 at 0.6667 0.3333 0.2548; neighbours 12 Mg at 3.04–3.13 Å
Nb ×1 at 0.0000 0.0000 0.5000; neighbours 12 Mg at 3.04–3.13 Å
Cu ×1 at 0.0000 0.0000 0.0000; neighbours 12 Mg at 2.99–3.13 Å
Volume 335.0 Å³ per formula unit, formation energy 133 kJ/mol
Same arrangement of atoms: Mg14YSn, SrMg14Cd, Mg14SiSn, Mg14WBi

---

Mg6NbCu
Space group Amm2 (No. 38), 16 atoms in the conventional cell
Cell: a = 4.784 Å, b = 5.992 Å, c = 10.905 Å
Mg ×4 at 0.5000 0.2509 0.4259; neighbours 8 Mg at 2.95–3.08 Å, 2 Cu at 2.97–3.26 Å, 2 Nb at 3.10–3.13 Å
Mg ×4 at 0.0000 0.7449 0.0846; neighbours 8 Mg at 2.92–3.31 Å, 2 Cu at 2.96 Å, 2 Nb at 2.98 Å
Mg ×2 at 0.0000 0.0000 0.3125; neighbours 2 Cu at 2.91 Å, 10 Mg at 2.92–3.31 Å
Mg ×2 at 0.0000 0.5000 0.3279; neighbours 2 Nb at 2.90 Å, 10 Mg at 3.00–3.19 Å
Nb ×2 at 0.5000 0.5000 0.1771; neighbours 10 Mg at 2.90–3.13 Å, 2 Cu at 3.00 Å
Cu ×2 at 0.5000 0.0000 0.1608; neighbours 10 Mg at 2.91–3.26 Å, 2 Nb at 3.00 Å
Volume 156.3 Å³ per formula unit, formation energy 159 kJ/mol

---

Mg6NbCu
Space group Amm2 (No. 38), 16 atoms in the conventional cell
Cell: a = 4.825 Å, b = 6.030 Å, c = 10.812 Å
Mg ×4 at 0.0000 0.7389 0.0853; neighbours 2 Cu at 2.86–3.33 Å, 8 Mg at 2.88–3.15 Å, 2 Nb at 2.99 Å
Mg ×2 at 0.0000 0.0000 0.3276; neighbours 10 Mg at 2.97–3.14 Å, 2 Cu at 3.02 Å
Mg ×4 at 0.5000 0.2571 0.4203; neighbours 8 Mg at 2.93–3.14 Å, 2 Nb at 2.99–3.20 Å, 2 Cu at 3.05 Å
Mg ×2 at 0.5000 0.0000 0.1676; neighbours 10 Mg at 2.97–3.14 Å, 2 Nb at 3.02 Å
Nb ×2 at 0.5000 0.5000 0.1793; neighbours 2 Cu at 2.82 Å, 10 Mg at 2.99–3.20 Å
Cu ×2 at 0.0000 0.5000 0.3140; neighbours 2 Nb at 2.82 Å, 10 Mg at 2.86–3.33 Å
Volume 157.3 Å³ per formula unit, formation energy 146 kJ/mol

---

Mg14CuNbO16
Space group Pmmm (No. 47), 32 atoms in the conventional cell
Cell: a = 4.198 Å, b = 8.493 Å, c = 8.528 Å
Mg ×1 at 0.5000 0.5000 0.0000; neighbours 6 O at 1.98–2.16 Å
Mg ×1 at 0.5000 0.5000 0.5000; neighbours 6 O at 2.06–2.11 Å
Mg ×2 at 0.0000 0.0000 0.2343; neighbours 6 O at 2.00–2.27 Å
Mg ×2 at 0.0000 0.5000 0.2471; neighbours 6 O at 2.10–2.16 Å
Mg ×2 at 0.0000 0.2485 0.0000; neighbours 6 O at 2.10–2.14 Å
Mg ×2 at 0.0000 0.2576 0.5000; neighbours 6 O at 2.06–2.19 Å
Mg ×4 at 0.5000 0.2525 0.2416; neighbours 6 O at 2.06–2.20 Å
Nb ×1 at 0.5000 0.0000 0.5000; neighbours 6 O at 2.06–2.18 Å
Cu ×1 at 0.5000 0.0000 0.0000; neighbours 6 O at 2.10–2.26 Å
O ×2 at 0.5000 0.2663 0.0000; neighbours 5 Mg at 1.98–2.10 Å, 1 Cu at 2.26 Å
O ×2 at 0.5000 0.2570 0.5000; neighbours 5 Mg at 2.06–2.20 Å, 1 Nb at 2.18 Å
O ×4 at 0.0000 0.2482 0.2511; neighbours 6 Mg at 2.10–2.14 Å
O ×1 at 0.0000 0.0000 0.0000; neighbours 4 Mg at 2.00–2.11 Å, 2 Cu at 2.10 Å
O ×1 at 0.0000 0.0000 0.5000; neighbours 2 Nb at 2.10 Å, 4 Mg at 2.19–2.27 Å
O ×1 at 0.0000 0.5000 0.0000; neighbours 6 Mg at 2.10–2.14 Å
O ×1 at 0.0000 0.5000 0.5000; neighbours 6 Mg at 2.06–2.16 Å
O ×2 at 0.5000 0.0000 0.2582; neighbours 1 Nb at 2.06 Å, 4 Mg at 2.11–2.15 Å, 1 Cu at 2.20 Å
O ×2 at 0.5000 0.5000 0.2530; neighbours 6 Mg at 2.10–2.16 Å
Volume 304.0 Å³ per formula unit, formation energy −8823 kJ/mol

---

Mg2CuNb2O8
Space group C2/c (No. 15), 52 atoms in the conventional cell
Cell: a = 18.806 Å, b = 5.953 Å, c = 5.086 Å, β = 91.37 °
Mg ×8 at 0.2715 0.1421 0.2537; neighbours 6 O at 1.97–2.39 Å
Nb ×8 at 0.1155 0.1654 0.2371; neighbours 6 O at 1.83–2.33 Å
Cu ×4 at 0.5000 0.1524 0.2500; neighbours 6 O at 1.92–2.24 Å
O ×8 at 0.0711 0.1123 0.5686; neighbours 2 Nb at 1.93–2.03 Å, 1 Cu at 2.16 Å
O ×8 at 0.0575 0.3661 0.0654; neighbours 1 Nb at 1.83 Å, 2 Cu at 1.92–2.24 Å
O ×8 at 0.1870 0.1012 0.9503; neighbours 3 Mg at 2.01–2.39 Å, 2 Nb at 2.04–2.33 Å
O ×8 at 0.1905 0.6444 0.8777; neighbours 1 Nb at 1.93 Å, 3 Mg at 1.97–2.09 Å
Volume 142.3 Å³ per formula unit, formation energy −3295 kJ/mol

---

Mg6CuNbO8
Space group P4/mmm (No. 123), 16 atoms in the conventional cell
Cell: a = 4.218 Å, c = 8.709 Å
Mg ×1 at 0.0000 0.0000 0.5000; neighbours 6 O at 2.03–2.11 Å
Mg ×1 at 0.5000 0.5000 0.5000; neighbours 6 O at 2.11 Å
Mg ×4 at 0.0000 0.5000 0.2581; neighbours 6 O at 2.11–2.25 Å
Nb ×1 at 0.5000 0.5000 0.0000; neighbours 6 O at 2.11–2.24 Å
Cu ×1 at 0.0000 0.0000 0.0000; neighbours 6 O at 2.11–2.32 Å
O ×2 at 0.0000 0.0000 0.2664; neighbours 5 Mg at 2.03–2.11 Å, 1 Cu at 2.32 Å
O ×2 at 0.5000 0.5000 0.2567; neighbours 5 Mg at 2.11 Å, 1 Nb at 2.24 Å
O ×2 at 0.0000 0.5000 0.0000; neighbours 2 Nb at 2.11 Å, 2 Cu at 2.11 Å, 2 Mg at 2.25 Å
O ×2 at 0.0000 0.5000 0.5000; neighbours 6 Mg at 2.11 Å
Volume 155.0 Å³ per formula unit, formation energy −4043 kJ/mol
Same arrangement of atoms: Mg6NiMnO8, LiMg6CrO8, LiMg6CeO8, Mg6CuSnO8

---

Mg6CuNbO8
Space group P4/mmm (No. 123), 16 atoms in the conventional cell
Cell: a = 4.227 Å, c = 8.787 Å
Mg ×1 at 0.5000 0.5000 0.0000; neighbours 6 O at 2.11–2.21 Å
Mg ×1 at 0.5000 0.5000 0.5000; neighbours 6 O at 2.11–2.19 Å
Mg ×4 at 0.5000 0.0000 0.7688; neighbours 6 O at 2.03–2.36 Å
Nb ×1 at 0.0000 0.0000 0.5000; neighbours 6 O at 2.09–2.11 Å
Cu ×1 at 0.0000 0.0000 0.0000; neighbours 6 O at 2.11–2.30 Å
O ×2 at 0.0000 0.0000 0.7383; neighbours 1 Nb at 2.09 Å, 4 Mg at 2.13 Å, 1 Cu at 2.30 Å
O ×2 at 0.5000 0.5000 0.7487; neighbours 6 Mg at 2.12–2.21 Å
O ×2 at 0.5000 0.0000 0.0000; neighbours 4 Mg at 2.03–2.11 Å, 2 Cu at 2.11 Å
O ×2 at 0.5000 0.0000 0.5000; neighbours 4 Mg at 2.11–2.36 Å, 2 Nb at 2.11 Å
Volume 157.0 Å³ per formula unit, formation energy −3988 kJ/mol
Same arrangement of atoms: Mg6CdCoO8, LiMg6FeO8, Mg6CoHfO8, Mg6CoVO8